# Relaxed crystal structures (calculated, ±0.05 eV per atom)

Cs3Y2H18N9
Space group P-1 (No. 2), 64 atoms in the conventional cell
Cell: a = 8.923 Å, b = 9.086 Å, c = 9.460 Å, α = 81.69 °, β = 81.94 °, γ = 83.81 °
Cs ×2 at 0.5756 0.9222 0.2432
Cs ×2 at 0.9120 0.2745 0.6039
Cs ×2 at 0.2420 0.6105 0.8800
Y ×2 at 0.3461 0.3386 0.3535
Y ×2 at 0.8411 0.8504 0.8524
H ×2 at 0.0114 0.4184 0.3120
H ×2 at 0.4061 0.3594 0.0453
H ×2 at 0.3104 0.0158 0.4377
H ×2 at 0.5115 0.8060 0.9383
H ×2 at 0.8643 0.9207 0.5529
H ×2 at 0.8898 0.5221 0.8345
H ×2 at 0.9186 0.6592 0.1412
H ×2 at 0.7018 0.1772 0.8740
H ×2 at 0.1264 0.9392 0.6484
H ×2 at 0.4330 0.6280 0.1578
H ×2 at 0.6737 0.1813 0.3829
H ×2 at 0.2191 0.3603 0.6711
H ×2 at 0.9014 0.9830 0.2069
H ×2 at 0.9917 0.1929 0.9070
H ×2 at 0.2177 0.9017 0.9868
H ×2 at 0.3987 0.7247 0.4864
H ×2 at 0.6996 0.4935 0.4096
H ×2 at 0.4943 0.4009 0.6931
N ×2 at 0.1069 0.3899 0.2455
N ×2 at 0.4030 0.2601 0.1107
N ×2 at 0.2391 0.0975 0.3905
N ×2 at 0.9165 0.7576 0.0749
N ×2 at 0.7383 0.0763 0.9253
N ×2 at 0.0831 0.9212 0.7541
N ×2 at 0.4136 0.5795 0.2617
N ×2 at 0.5768 0.2384 0.4234
N ×2 at 0.2444 0.4199 0.5726
Volume 374.2 Å³ per formula unit, formation energy −18.05 eV per formula unit

NaDyO2
Space group C2/c (No. 15), 32 atoms in the conventional cell
Cell: a = 6.615 Å, b = 13.188 Å, c = 5.932 Å, β = 122.97 °
Na ×4 at 0.0000 0.4444 0.7500
Na ×4 at 0.0000 0.6803 0.7500
Dy ×4 at 0.5000 0.4326 0.7500
Dy ×4 at 0.5000 0.6933 0.7500
O ×8 at 0.2705 0.6881 0.2904
O ×8 at 0.7070 0.4366 0.2081
Volume 54.3 Å³ per formula unit, formation energy −12.37 eV per formula unit

Ca3Mo2Si3O12
Space group Ia-3d (No. 230), 160 atoms in the conventional cell
Cell: a = 12.214 Å
Ca ×24 at 0.3750 0.0000 0.7500
Si ×24 at 0.0000 0.2500 0.8750
Mo ×16 at 0.0000 0.0000 0.0000
O ×96 at 0.0908 0.1984 0.2908
Volume 227.8 Å³ per formula unit, formation energy −59.35 eV per formula unit
Same arrangement of atoms: Y3Al3Ga2O12, Sr3Sc2Ge3O12, Nd3Tm2Ga3O12, Y2Fe3Si3O12

Na7Ca2Hf2SiP5O24
Space group P1 (No. 1), 123 atoms in the conventional cell
Cell: a = 9.023 Å, b = 9.034 Å, c = 22.127 Å, α = 89.83 °, β = 89.84 °, γ = 60.68 °
Na: neighbours 5 to 9 O at 2.18–3.04 Å
Ca: neighbours 6 to 7 O at 2.17–3.12 Å
Hf: neighbours 6 to 7 O at 1.98–2.39 Å
Si: neighbours 4 O at 1.58–1.68 Å
P: neighbours 4 O at 1.49–1.58 Å
O: neighbours 0 to 1 P at 1.49–1.58 Å, 0 to 1 Hf at 1.98–2.39 Å, 0 to 3 Na at 2.18–3.04 Å, 0 to 1 Ca at 2.17–3.12 Å, 0 to 1 Si at 1.58–1.68 Å
Volume 524.2 Å³ per formula unit, formation energy −119.28 eV per formula unit

Er10Ni9In20
Space group P4/nmm (No. 129), 78 atoms in the conventional cell, origin choice 2
Cell: a = 13.162 Å, c = 9.020 Å
Er ×2 at 0.2500 0.2500 0.3623
Er ×2 at 0.2500 0.2500 0.8334
Er ×8 at 0.2500 0.5277 0.7670
Er ×8 at 0.4535 0.4535 0.2689
In ×8 at 0.0956 0.9044 0.0000
In ×8 at 0.6202 0.3798 0.5000
In ×8 at 0.2500 0.0832 0.0930
In ×8 at 0.3822 0.3822 0.5905
In ×8 at 0.2500 0.8661 0.2348
Ni ×2 at 0.2500 0.7500 0.0000
Ni ×8 at 0.2500 0.0272 0.4077
Ni ×8 at 0.5939 0.5939 0.1033
Volume 781.3 Å³ per formula unit, formation energy −22.05 eV per formula unit
Same arrangement of atoms: Tm10Rh9In20, Tm10Ni9In20

NbS2
Space group I4/mmm (No. 139), 6 atoms in the conventional cell
Cell: a = 3.041 Å, c = 11.296 Å
Nb ×2 at 0.5000 0.5000 0.5000
S ×4 at 0.0000 0.0000 0.6294
Volume 52.2 Å³ per formula unit, formation energy −2.64 eV per formula unit
Same arrangement of atoms: LaI2